Reaction energies between solids at 0 K (computed, machine-learned potential)

2 Li2O + ZrCl4 = 4 LiCl + ZrO2   -5.70 ± 0.18 eV
3 Na2Te + 2 ScI3 = 6 NaI + Sc2Te3   -4.80 ± 0.5 eV
3 BaBr2 + Lu2Se3 = 3 BaSe + 2 LuBr3   3.55 ± 0.4 eV
2 NaF + SrS = Na2S + SrF2   0.30 ± 0.14 eV
4 GaF3 + Hf3N4 = 4 GaN + 3 HfF4   -6.42 ± 0.8 eV
Rb2S + BaBr2 = 2 RbBr + BaS   -1.58 ± 0.14 eV
ZnTe + CdBr2 = ZnBr2 + CdTe   -0.01 ± 0.15 eV
Rb2Te + ZnCl2 = 2 RbCl + ZnTe   -2.38 ± 0.18 eV
3 CdCl2 + 2 ScI3 = 3 CdI2 + 2 ScCl3   -3.45 ± 0.12 eV
BeTe + CdF2 = BeF2 + CdTe   -3.36 ± 0.15 eV

---

3 CaS + 2 LuI3 → 3 CaI2 + Lu2S3   -48 ± 7 kcal/mol
3 NaCl + LaBr3 → 3 NaBr + LaCl3   -4 ± 1.7 kcal/mol

---

Li3N + YF3 -> 3 LiF + YN   -79 ± 6 kcal/mol
ZrTe2 + HfI4 -> ZrI4 + HfTe2   2 ± 6 kcal/mol
3 BeTe + 2 GaN -> Be3N2 + Ga2Te3   -50 ± 8 kcal/mol
6 KI + Ga2S3 -> 3 K2S + 2 GaI3   204 ± 9 kcal/mol
BaSe + ZnTe -> BaTe + ZnSe   -1 ± 3 kcal/mol
3 Rb2S + 2 AlCl3 -> 6 RbCl + Al2S3   -187 ± 9 kcal/mol